Relaxed crystal structures (computed, machine-learned potential, ±0.03 eV/atom)

### LiV2S4
Space group Fd-3m (No. 227), 56 atoms in the conventional cell, origin choice 2
Cell: a = 9.928 Å
Li ×8 at 0.1250 0.6250 0.1250; neighbours 4 S at 2.29 Å
V ×16 at 0.0000 0.7500 0.7500; neighbours 6 S at 2.41 Å
S ×32 at 0.2420 0.5080 0.5080; neighbours 1 Li at 2.29 Å, 3 V at 2.41 Å
Volume 122.3 Å³ per formula unit, formation energy -1.076 eV/atom
Same arrangement of atoms: CdCr2Se4, MgIn2Se4, CuZr2S4, MgIn2S4

### LiCoGeO4
Space group Pc (No. 7), 14 atoms in the conventional cell
Cell: a = 5.054 Å, b = 5.308 Å, c = 8.270 Å, β = 127.49 °
Li ×2 at 0.5029 0.1689 0.0030; neighbours 4 O at 1.95–2.01 Å
Co ×2 at 0.0014 0.8335 0.9994; neighbours 4 O at 1.85 Å
Ge ×2 at 0.7569 0.3242 0.7534; neighbours 4 O at 1.74 Å
O ×2 at 0.0869 0.2672 0.7417; neighbours 1 Ge at 1.75 Å, 1 Co at 1.85 Å, 1 Li at 1.96 Å
O ×2 at 0.8502 0.8377 0.4671; neighbours 1 Ge at 1.75 Å, 1 Co at 1.86 Å, 1 Li at 1.95 Å
O ×2 at 0.7032 0.3543 0.2660; neighbours 1 Ge at 1.74 Å, 1 Co at 1.86 Å, 1 Li at 2.01 Å
O ×2 at 0.4042 0.8207 0.0393; neighbours 1 Ge at 1.75 Å, 1 Co at 1.85 Å, 1 Li at 1.98 Å
Volume 88.0 Å³ per formula unit, formation energy -1.717 eV/atom

### Sr2YAlW2O7
Space group Ima2 (No. 46), 52 atoms in the conventional cell
Cell: a = 22.346 Å, b = 5.718 Å, c = 5.546 Å
Sr ×8 at 0.3418 0.4707 0.5037; neighbours 8 O at 2.42–3.11 Å
Y ×4 at 0.5000 0.0000 0.0220; neighbours 8 O at 2.35–2.76 Å
Al ×4 at 0.2500 0.9241 0.4892; neighbours 4 O at 1.74–1.81 Å
W ×8 at 0.4472 0.5007 0.0222; neighbours 4 O at 2.04 Å, 1 W at 2.36 Å
O ×4 at 0.2500 0.6659 0.6768; neighbours 2 Al at 1.81 Å, 2 Sr at 2.52 Å
O ×8 at 0.4296 0.2802 0.7414; neighbours 2 W at 2.04 Å, 2 Y at 2.35–2.73 Å, 2 Sr at 2.60–2.83 Å
O ×8 at 0.4281 0.7189 0.3049; neighbours 2 W at 2.05 Å, 2 Y at 2.37–2.76 Å, 2 Sr at 2.64–3.11 Å
O ×8 at 0.3184 0.0599 0.5436; neighbours 1 Al at 1.74 Å, 3 Sr at 2.42–3.04 Å
Volume 177.2 Å³ per formula unit, formation energy -2.697 eV/atom

### AgZn2GaSe4
Space group Pm (No. 6), 8 atoms in the conventional cell
Cell: a = 6.704 Å, b = 3.980 Å, c = 7.069 Å, β = 90.21 °
Zn ×1 at 0.5224 0.5000 0.1650; neighbours 4 Se at 2.38–2.57 Å
Zn ×1 at 0.9873 0.0000 0.3236; neighbours 4 Se at 2.40–2.56 Å
Ga ×1 at 0.9848 0.5000 0.8445; neighbours 4 Se at 2.33–2.48 Å
Ag ×1 at 0.4893 0.0000 0.6626; neighbours 4 Se at 2.56–2.58 Å
Se ×1 at 0.1058 0.0000 0.6687; neighbours 2 Ga at 2.48 Å, 1 Zn at 2.56 Å, 1 Ag at 2.57 Å
Se ×1 at 0.1389 0.5000 0.1622; neighbours 1 Ga at 2.47 Å, 3 Zn at 2.51–2.57 Å
Se ×1 at 0.6377 0.5000 0.8468; neighbours 1 Ga at 2.33 Å, 1 Zn at 2.38 Å, 2 Ag at 2.58 Å
Se ×1 at 0.6299 0.0000 0.3266; neighbours 3 Zn at 2.40 Å, 1 Ag at 2.56 Å
Volume 188.6 Å³ per formula unit, formation energy -0.688 eV/atom

---

Relaxed crystal structures (±5 kJ/mol per atom)

Pb2MoO5
Space group C2/m (No. 12), 32 atoms in the conventional cell
Cell: a = 14.163 Å, b = 5.743 Å, c = 7.260 Å, β = 114.13 °
Mo ×4 at 0.8316 0.0000 0.8379; neighbours 4 O at 1.76–1.79 Å
Pb ×4 at 0.5122 0.0000 0.7568; neighbours 7 O at 2.29–3.08 Å
Pb ×4 at 0.6370 0.5000 0.6174; neighbours 5 O at 2.29–2.84 Å
O ×4 at 0.0000 0.2534 0.5000; neighbours 4 Pb at 2.29 Å
O ×4 at 0.7013 0.0000 0.8081; neighbours 1 Mo at 1.77 Å, 1 Pb at 2.55 Å
O ×8 at 0.6472 0.7453 0.2858; neighbours 1 Mo at 1.76 Å, 2 Pb at 2.60–2.84 Å
O ×4 at 0.9152 0.0000 0.1009; neighbours 1 Mo at 1.79 Å, 3 Pb at 2.44–3.08 Å
Volume 134.7 Å³ per formula unit, formation energy -1277 kJ/mol

---

In6ReO12
Space group R-3 (No. 148), 57 atoms in the conventional cell
Cell: a = 9.455 Å, c = 8.883 Å
In ×18 at 0.3005 0.8822 0.0222; neighbours 7 O at 2.06–2.79 Å
Re ×3 at 0.0000 0.0000 0.0000; neighbours 6 O at 1.92 Å
O ×18 at 0.3134 0.8653 0.2722; neighbours 4 In at 2.06–2.23 Å
O ×18 at 0.9834 0.1616 0.1169; neighbours 1 Re at 1.92 Å, 3 In at 2.20–2.79 Å
Volume 229.2 Å³ per formula unit, formation energy -3317 kJ/mol

---

La2PbTe4
Space group I-42d (No. 122), 28 atoms in the conventional cell
Cell: a = 9.602 Å, c = 9.655 Å
La ×8 at 0.3698 0.7500 0.6250; neighbours 8 Te at 3.23–3.45 Å, 4 La at 4.52 Å
Te ×16 at 0.5752 0.1750 0.9474; neighbours 4 La at 3.23–3.45 Å, 2 Pb at 3.24–3.45 Å
Pb ×4 at 0.5000 0.0000 0.2500; neighbours 8 Te at 3.24–3.45 Å
Volume 222.5 Å³ per formula unit, formation energy -935 kJ/mol

---

Be2Mn
Space group P6_3/mmc (No. 194), 12 atoms in the conventional cell
Cell: a = 4.199 Å, c = 6.838 Å
Mn ×4 at 0.3333 0.6667 0.0614; neighbours 12 Be at 2.44–2.46 Å, 4 Mn at 2.57 Å
Be ×2 at 0.0000 0.0000 0.0000; neighbours 6 Be at 2.11 Å, 6 Mn at 2.46 Å
Be ×6 at 0.8301 0.6602 0.2500; neighbours 6 Be at 2.06–2.14 Å, 6 Mn at 2.44–2.46 Å
Volume 26.1 Å³ per formula unit, formation energy -67 kJ/mol

---

MgTbCd2
Space group Fm-3m (No. 225), 16 atoms in the conventional cell
Cell: a = 7.131 Å
Tb ×4 at 0.0000 0.0000 0.0000; neighbours 8 Cd at 3.09 Å, 6 Mg at 3.57 Å
Mg ×4 at 0.5000 0.5000 0.5000; neighbours 8 Cd at 3.09 Å, 6 Tb at 3.57 Å
Cd ×8 at 0.2500 0.7500 0.2500; neighbours 4 Tb at 3.09 Å, 4 Mg at 3.09 Å, 6 Cd at 3.57 Å
Volume 90.7 Å³ per formula unit, formation energy -122 kJ/mol

---

K2MgFe4P6O16F12
Space group P1 (No. 1), 41 atoms in the conventional cell
Cell: a = 7.001 Å, b = 7.308 Å, c = 10.946 Å, α = 99.21 °, β = 104.78 °, γ = 96.03 °
K ×1 at 0.7726 0.0373 0.8199; neighbours 6 F at 2.68–3.36 Å, 5 O at 2.70–3.29 Å
K ×1 at 0.2380 0.9519 0.1726; neighbours 6 F at 2.67–3.35 Å, 5 O at 2.73–3.30 Å
Mg ×1 at 0.9924 0.8073 0.4167; neighbours 1 F at 1.84 Å, 4 O at 1.93–2.28 Å
Fe ×1 at 0.6555 0.3393 0.3180; neighbours 2 F at 1.88–1.94 Å, 4 O at 1.98–2.03 Å
Fe ×1 at 0.3500 0.6512 0.6708; neighbours 2 F at 1.89–1.93 Å, 4 O at 1.98–2.02 Å
Fe ×1 at 0.5046 0.4964 0.9954; neighbours 4 O at 2.03–2.15 Å, 2 F at 2.12 Å
Fe ×1 at 0.0172 0.1897 0.5822; neighbours 1 F at 1.88 Å, 4 O at 1.95–2.27 Å
P ×1 at 0.6519 0.7649 0.4938; neighbours 3 O at 1.50–1.52 Å, 1 F at 1.55 Å
P ×1 at 0.3547 0.2226 0.4976; neighbours 3 O at 1.50–1.52 Å, 1 F at 1.55 Å
P ×1 at 0.3074 0.0783 0.8259; neighbours 3 O at 1.49–1.51 Å, 1 F at 1.57 Å
P ×1 at 0.7072 0.9096 0.1687; neighbours 3 O at 1.49 Å, 1 F at 1.58 Å
P ×1 at 0.0414 0.5547 0.8381; neighbours 2 O at 1.47–1.48 Å, 2 F at 1.54 Å
P ×1 at 0.9671 0.4388 0.1538; neighbours 2 O at 1.47–1.48 Å, 2 F at 1.54 Å
O ×1 at 0.7091 0.6124 0.4051; neighbours 1 P at 1.51 Å, 1 Fe at 2.02 Å, 1 Mg at 2.28 Å
O ×1 at 0.2989 0.3774 0.5858; neighbours 1 P at 1.52 Å, 2 Fe at 2.02–2.27 Å
O ×1 at 0.8255 0.9244 0.5285; neighbours 1 P at 1.52 Å, 1 Mg at 2.05 Å, 1 Fe at 2.14 Å, 1 K at 3.29 Å
O ×1 at 0.1823 0.0614 0.4644; neighbours 1 P at 1.52 Å, 1 Mg at 2.07 Å, 1 Fe at 2.12 Å, 1 K at 3.30 Å
O ×1 at 0.6395 0.0723 0.2412; neighbours 1 P at 1.51 Å, 1 Fe at 1.98 Å, 1 K at 2.73 Å
O ×1 at 0.3745 0.9193 0.7501; neighbours 1 P at 1.50 Å, 1 Fe at 1.98 Å, 1 K at 2.70 Å
O ×1 at 0.4761 0.2338 0.8913; neighbours 1 P at 1.49 Å, 1 Fe at 2.03 Å, 1 K at 2.84 Å
O ×1 at 0.5356 0.7571 0.1016; neighbours 1 P at 1.49 Å, 1 Fe at 2.03 Å, 1 K at 2.84 Å
O ×1 at 0.8938 0.8494 0.2437; neighbours 1 P at 1.50 Å, 1 Mg at 1.93 Å, 1 K at 2.78 Å
O ×1 at 0.1159 0.1359 0.7537; neighbours 1 P at 1.51 Å, 1 Fe at 1.95 Å, 1 K at 2.74 Å
O ×1 at 0.9119 0.4047 0.2714; neighbours 1 P at 1.48 Å, 1 Fe at 2.02 Å
O ×1 at 0.0954 0.5930 0.7210; neighbours 1 P at 1.48 Å, 1 Fe at 2.02 Å
O ×1 at 0.8199 0.4816 0.0444; neighbours 1 P at 1.47 Å, 1 Fe at 2.15 Å
O ×1 at 0.1893 0.5102 0.9464; neighbours 1 P at 1.47 Å, 1 Fe at 2.15 Å
O ×1 at 0.4162 0.2710 0.3840; neighbours 1 P at 1.50 Å, 1 Fe at 2.03 Å, 1 K at 2.92 Å
O ×1 at 0.5894 0.7146 0.6066; neighbours 1 P at 1.50 Å, 1 Fe at 2.02 Å, 1 K at 2.96 Å
F ×1 at 0.8258 0.3071 0.4813; neighbours 2 Fe at 1.88–1.94 Å
F ×1 at 0.1794 0.6853 0.5092; neighbours 1 Mg at 1.84 Å, 1 Fe at 1.93 Å
F ×1 at 0.4969 0.3846 0.1622; neighbours 2 Fe at 1.88–2.13 Å
F ×1 at 0.5079 0.6044 0.8273; neighbours 2 Fe at 1.89–2.12 Å
F ×1 at 0.7775 0.9879 0.0584; neighbours 1 P at 1.58 Å, 2 K at 2.68–3.20 Å
F ×1 at 0.2420 0.9970 0.9363; neighbours 1 P at 1.57 Å, 2 K at 2.67–3.27 Å
F ×1 at 0.8558 0.4011 0.7899; neighbours 1 P at 1.54 Å, 1 K at 2.75 Å
F ×1 at 0.1539 0.5908 0.2011; neighbours 1 P at 1.54 Å, 1 K at 2.73 Å
F ×1 at 0.5366 0.1579 0.5852; neighbours 1 P at 1.55 Å, 1 K at 2.99 Å
F ×1 at 0.4708 0.8317 0.4067; neighbours 1 P at 1.55 Å, 1 K at 2.98 Å
F ×1 at 0.0662 0.2722 0.1069; neighbours 1 P at 1.54 Å, 2 K at 2.85–3.36 Å
F ×1 at 0.9415 0.7195 0.8868; neighbours 1 P at 1.54 Å, 2 K at 2.83–3.35 Å
Volume 528.3 Å³ per formula unit, formation energy -10273 kJ/mol